# Crystal structure (computed, from a machine-learned potential, ±3 kJ/mol per atom)

### LiMn2O4
Space group P1 (No. 1), 126 atoms in the conventional cell
Cell: a = 8.488 Å, b = 12.806 Å, c = 12.834 Å, α = 83.85 °, β = 70.79 °, γ = 70.70 °
Li: neighbours 4 O at 1.89–2.03 Å
Mn: neighbours 6 O at 1.85–2.19 Å, 0 to 1 Mn at 2.79–2.82 Å
O: neighbours 3 Mn at 1.85–2.19 Å, 1 Li at 1.89–2.03 Å
Volume 69.1 Å³ per formula unit, formation energy -1410 kJ/mol